Crystal structures (computed, ±5 kJ/mol per atom)

### LaNi7In6
Space group Ibam (No. 72), 56 atoms in the conventional cell
Cell: a = 8.057 Å, b = 9.169 Å, c = 12.446 Å
La ×4 at 0.0000 0.0000 0.7500; neighbours 12 Ni at 3.28–4.01 Å, 12 In at 3.44–3.46 Å
In ×16 at 0.6719 0.1915 0.8613; neighbours 7 Ni at 2.57–2.83 Å, 4 In at 2.97–3.45 Å, 2 La at 3.44–3.46 Å
In ×8 at 0.3226 0.5446 0.0000; neighbours 6 Ni at 2.63–2.84 Å, 5 In at 2.97–3.02 Å, 2 La at 3.45 Å
Ni ×16 at 0.6247 0.0901 0.6712; neighbours 5 Ni at 2.50–2.81 Å, 5 In at 2.57–2.69 Å, 2 La at 3.28–4.01 Å
Ni ×4 at 0.0000 0.5000 0.0000; neighbours 6 Ni at 2.50 Å, 6 In at 2.63–2.83 Å
Ni ×8 at 0.0753 0.7648 0.0000; neighbours 3 Ni at 2.50–2.70 Å, 7 In at 2.68–2.84 Å, 2 La at 3.83 Å
Volume 229.8 Å³ per formula unit, formation energy -453 kJ/mol

### Mg5Ho
Space group C2/m (No. 12), 12 atoms in the conventional cell
Cell: a = 11.853 Å, b = 3.685 Å, c = 6.972 Å, β = 107.74 °
Ho ×2 at 0.0000 0.5000 0.0000; neighbours 12 Mg at 3.21–3.68 Å, 2 Ho at 3.68 Å
Mg ×4 at 0.1744 0.0000 0.8288; neighbours 7 Mg at 3.08–3.38 Å, 3 Ho at 3.25–3.68 Å
Mg ×4 at 0.3283 0.5000 0.6569; neighbours 7 Mg at 3.03–3.38 Å, 2 Ho at 3.21 Å
Mg ×2 at 0.5000 0.0000 0.5000; neighbours 8 Mg at 3.17 Å, 2 Ho at 3.49 Å
Volume 145.0 Å³ per formula unit, formation energy -9 kJ/mol

### Cu2V3P6TeO24
Space group P1 (No. 1), 36 atoms in the conventional cell
Cell: a = 8.363 Å, b = 8.507 Å, c = 8.536 Å, α = 93.01 °, β = 116.66 °, γ = 119.37 °
V ×1 at 0.7226 0.3472 0.0761; neighbours 6 O at 1.82–2.03 Å
V ×1 at 0.2780 0.1459 0.4427; neighbours 6 O at 1.94–2.11 Å
V ×1 at 0.2636 0.6202 0.9052; neighbours 6 O at 1.78–2.02 Å
Cu ×1 at 0.0122 0.9889 0.0268; neighbours 5 O at 1.94–2.30 Å
Cu ×1 at 0.0556 0.6303 0.4997; neighbours 2 O at 1.91 Å
Te ×1 at 0.7227 0.8651 0.5577; neighbours 5 O at 1.94–2.41 Å
P ×1 at 0.4381 0.4190 0.1949; neighbours 4 O at 1.51–1.56 Å
P ×1 at 0.2182 0.7490 0.2586; neighbours 4 O at 1.51–1.57 Å
P ×1 at 0.7733 0.0270 0.2270; neighbours 4 O at 1.49–1.57 Å
P ×1 at 0.2308 0.9747 0.7808; neighbours 4 O at 1.51–1.57 Å
P ×1 at 0.7865 0.2588 0.7458; neighbours 4 O at 1.49–1.56 Å
P ×1 at 0.5323 0.5511 0.7751; neighbours 4 O at 1.49–1.57 Å
O ×1 at 0.2091 0.6855 0.0849; neighbours 1 P at 1.51 Å, 1 V at 1.91 Å
O ×1 at 0.5583 0.8557 0.0691; neighbours 1 P at 1.49 Å, 1 V at 1.95 Å
O ×1 at 0.3085 0.4397 0.0149; neighbours 1 P at 1.51 Å, 1 V at 1.94 Å
O ×1 at 0.2797 0.2458 0.2215; neighbours 1 P at 1.54 Å, 1 Cu at 2.01 Å, 1 V at 2.11 Å
O ×1 at 0.5813 0.6036 0.3601; neighbours 1 P at 1.52 Å, 1 Te at 2.10 Å
O ×1 at 0.6010 0.3784 0.1956; neighbours 1 P at 1.56 Å, 1 V at 1.82 Å
O ×1 at 0.2169 0.9260 0.2681; neighbours 1 P at 1.51 Å, 1 V at 2.02 Å, 1 Cu at 2.30 Å
O ×1 at 0.0250 0.5889 0.2634; neighbours 1 P at 1.54 Å, 1 Cu at 1.91 Å, 1 V at 2.03 Å
O ×1 at 0.1614 0.0033 0.5916; neighbours 1 P at 1.53 Å, 1 V at 2.04 Å
O ×1 at 0.8299 0.2258 0.2274; neighbours 1 P at 1.52 Å, 1 V at 1.88 Å
O ×1 at 0.1140 0.0052 0.8604; neighbours 1 P at 1.52 Å, 1 Cu at 1.94 Å
O ×1 at 0.5663 0.1975 0.5897; neighbours 1 P at 1.49 Å, 1 V at 1.94 Å
O ×1 at 0.4251 0.7912 0.4420; neighbours 1 P at 1.57 Å, 1 Te at 1.94 Å
O ×1 at 0.9560 0.0154 0.2367; neighbours 1 P at 1.54 Å, 1 V at 2.05 Å, 1 Cu at 2.07 Å
O ×1 at 0.1653 0.7635 0.7499; neighbours 1 P at 1.57 Å, 1 Cu at 1.91 Å, 1 V at 2.02 Å
O ×1 at 0.7822 0.0309 0.4144; neighbours 1 P at 1.57 Å, 1 Te at 1.94 Å
O ×1 at 0.9660 0.4180 0.7293; neighbours 1 P at 1.52 Å, 1 V at 1.89 Å
O ×1 at 0.8029 0.0845 0.7469; neighbours 1 P at 1.56 Å, 1 Te at 2.01 Å
O ×1 at 0.3555 0.5770 0.7672; neighbours 1 P at 1.57 Å, 1 V at 1.78 Å
O ×1 at 0.4078 0.4092 0.5801; neighbours 1 P at 1.52 Å, 1 V at 1.94 Å
O ×1 at 0.7196 0.7530 0.8101; neighbours 1 P at 1.54 Å, 1 Cu at 2.04 Å, 1 Te at 2.41 Å
O ×1 at 0.6208 0.4865 0.9318; neighbours 1 P at 1.49 Å, 1 V at 1.96 Å
O ×1 at 0.4759 0.1035 0.9140; neighbours 1 P at 1.51 Å, 1 V at 1.85 Å
O ×1 at 0.8375 0.3346 0.9406; neighbours 1 P at 1.53 Å, 1 V at 1.83 Å
Volume 443.0 Å³ per formula unit, formation energy -7595 kJ/mol